Relaxed crystal structure (computed, machine-learned potential, ±0.05 eV/atom)

### Li3RuN2
Space group P1 (No. 1), 24 atoms in the conventional cell
Cell: a = 5.166 Å, b = 7.553 Å, c = 7.978 Å, α = 117.09 °, β = 101.47 °, γ = 91.12 °
Li ×1 at 0.6197 0.1267 0.6600; neighbours 3 N at 2.03–2.34 Å
Li ×1 at 0.1190 0.1086 0.8454; neighbours 4 N at 1.97–2.32 Å
Li ×1 at 0.7645 0.2336 0.3934; neighbours 3 N at 1.96–2.10 Å
Li ×1 at 0.9666 0.0307 0.1254; neighbours 3 N at 2.00–2.04 Å
Li ×1 at 0.4183 0.9379 0.2440; neighbours 4 N at 2.00–2.39 Å
Li ×1 at 0.1274 0.5982 0.4621; neighbours 1 N at 1.98 Å
Li ×1 at 0.6477 0.6442 0.0105; neighbours 1 N at 2.03 Å
Li ×1 at 0.3420 0.3014 0.2520; neighbours 4 N at 2.05–2.16 Å
Li ×1 at 0.6066 0.5233 0.6531; neighbours 3 N at 2.02–2.48 Å
Li ×1 at 0.0803 0.9016 0.4120; neighbours 2 N at 1.88–2.20 Å
Li ×1 at 0.6895 0.3304 0.0618; neighbours 2 N at 2.22–2.25 Å
Li ×1 at 0.1107 0.7371 0.8595; neighbours 3 N at 1.97–2.43 Å
Ru ×1 at 0.5591 0.9104 0.8443; neighbours 3 N at 1.82–2.07 Å
Ru ×1 at 0.1579 0.3423 0.6812; neighbours 4 N at 1.96–2.10 Å
Ru ×1 at 0.2014 0.5486 0.1002; neighbours 2 N at 2.07–2.15 Å, 1 Ru at 2.42 Å
Ru ×1 at 0.5782 0.6796 0.3768; neighbours 2 N at 2.14–2.16 Å, 1 Ru at 2.42 Å
N ×1 at 0.9262 0.3362 0.8596; neighbours 1 N at 1.34 Å, 3 Li at 1.97–2.22 Å, 2 Ru at 2.05–2.07 Å
N ×1 at 0.9092 0.5061 0.8470; neighbours 1 N at 1.34 Å, 3 Li at 1.97–2.03 Å, 2 Ru at 2.04–2.15 Å
N ×1 at 0.9481 0.8388 0.5838; neighbours 1 N at 1.25 Å, 3 Li at 1.88–2.15 Å, 1 Ru at 2.16 Å
N ×1 at 0.7765 0.8449 0.6770; neighbours 1 N at 1.25 Å, 2 Ru at 1.82–2.14 Å, 4 Li at 2.32–2.48 Å
N ×1 at 0.3076 0.0156 0.0318; neighbours 1 N at 1.40 Å, 5 Li at 2.01–2.05 Å, 1 Ru at 2.07 Å
N ×1 at 0.5779 0.0787 0.1210; neighbours 1 N at 1.40 Å, 5 Li at 1.96–2.25 Å, 1 Ru at 1.96 Å
N ×1 at 0.1502 0.1864 0.4052; neighbours 1 N at 1.37 Å, 1 Ru at 1.96 Å, 5 Li at 2.00–2.39 Å
N ×1 at 0.4154 0.2386 0.4929; neighbours 1 N at 1.37 Å, 5 Li at 2.03–2.24 Å, 1 Ru at 2.10 Å
Volume 67.4 Å³ per formula unit, formation energy 0.040 eV/atom

* * *

Relaxed crystal structures

### LiRu2N3
Space group Cmc2_1 (No. 36), 24 atoms in the conventional cell
Cell: a = 9.832 Å, b = 5.494 Å, c = 5.089 Å
Li ×4 at 0.5000 0.1298 0.9984; neighbours 4 N at 2.05–2.10 Å
Ru ×8 at 0.6636 0.6176 0.9849; neighbours 4 N at 1.86–2.00 Å
N ×8 at 0.6757 0.7150 0.3629; neighbours 3 Ru at 1.93–2.00 Å, 1 Li at 2.05 Å
N ×4 at 0.0000 0.7361 0.3938; neighbours 2 Ru at 1.86 Å, 2 Li at 2.08–2.10 Å
Volume 68.7 Å³ per formula unit, formation energy 0.357 eV/atom

### LiRuN
Space group Pnma (No. 62), 12 atoms in the conventional cell
Cell: a = 9.701 Å, b = 2.866 Å, c = 4.702 Å
Li ×4 at 0.4891 0.2500 0.2272; neighbours 3 N at 2.03–2.08 Å
Ru ×4 at 0.7461 0.2500 0.9601; neighbours 3 N at 1.92–2.00 Å
N ×4 at 0.8684 0.2500 0.6384; neighbours 3 Ru at 1.92–2.00 Å, 3 Li at 2.03–2.08 Å
Volume 32.7 Å³ per formula unit, formation energy -0.158 eV/atom